Relaxed crystal structures (computed, ±0.05 eV per atom)

Li2FeO2F
Space group P1 (No. 1), 24 atoms in the conventional cell
Cell: a = 5.060 Å, b = 5.084 Å, c = 9.668 Å, α = 79.80 °, β = 85.74 °, γ = 60.71 °
Li ×1 at 0.2055 0.1087 0.0033
Li ×1 at 0.8377 0.3097 0.4949
Li ×1 at 0.5121 0.4884 0.9915
Li ×1 at 0.4750 0.7621 0.2561
Li ×1 at 0.5137 0.2220 0.7507
Li ×1 at 0.4736 0.0366 0.5013
Li ×1 at 0.1716 0.6554 0.5071
Li ×1 at 0.8084 0.8679 0.0051
Fe ×1 at 0.2116 0.3981 0.2460
Fe ×1 at 0.8396 0.0814 0.2505
Fe ×1 at 0.8311 0.5898 0.7504
Fe ×1 at 0.1413 0.9652 0.7503
O ×1 at 0.1439 0.0776 0.3606
O ×1 at 0.8434 0.2193 0.8680
O ×1 at 0.5050 0.1350 0.1291
O ×1 at 0.1481 0.3023 0.6321
O ×1 at 0.5109 0.3604 0.3683
O ×1 at 0.4997 0.8514 0.8626
O ×1 at 0.1370 0.7901 0.1390
O ×1 at 0.8598 0.9294 0.6383
F ×1 at 0.8319 0.4618 0.1241
F ×1 at 0.4975 0.6348 0.6205
F ×1 at 0.8326 0.7110 0.3753
F ×1 at 0.1693 0.5418 0.8749
Volume 53.4 Å³ per formula unit, formation energy -13.56 eV per formula unit

---

MgMn3CrO8
Space group Cm (No. 8), 26 atoms in the conventional cell
Cell: a = 10.123 Å, b = 5.716 Å, c = 5.790 Å, β = 123.58 °
Mg ×2 at 0.3440 0.5000 0.0871
Mn ×4 at 0.2142 0.2444 0.4644
Mn ×2 at 0.4612 0.0000 0.9583
Cr ×2 at 0.4612 0.0000 0.4662
O ×2 at 0.2034 0.0000 0.6651
O ×4 at 0.4349 0.7745 0.6927
O ×2 at 0.2275 0.0000 0.2595
O ×4 at 0.9822 0.2736 0.2267
O ×2 at 0.1983 0.5000 0.6749
O ×2 at 0.2163 0.5000 0.2462
Volume 139.6 Å³ per formula unit, formation energy -28.08 eV per formula unit

---

Ba4Er3F17
Space group P1 (No. 1), 48 atoms in the conventional cell
Cell: a = 9.201 Å, b = 9.242 Å, c = 9.309 Å, α = 72.69 °, β = 72.84 °, γ = 72.99 °
Ba ×1 at 0.8900 0.0480 0.3141
Ba ×1 at 0.2694 0.2636 0.2686
Ba ×1 at 0.0583 0.3131 0.8856
Ba ×1 at 0.6907 0.1065 0.9516
Ba ×1 at 0.3133 0.8856 0.0573
Ba ×1 at 0.9435 0.6838 0.1183
Ba ×1 at 0.7360 0.7304 0.7311
Ba ×1 at 0.1146 0.9398 0.6873
Er ×1 at 0.4691 0.1596 0.6102
Er ×1 at 0.6089 0.4692 0.1651
Er ×1 at 0.8410 0.3900 0.5328
Er ×1 at 0.1853 0.6110 0.4667
Er ×1 at 0.3894 0.5330 0.8358
Er ×1 at 0.5231 0.8191 0.3947
F ×1 at 0.9948 0.9982 0.0064
F ×1 at 0.4561 0.0122 0.1843
F ×1 at 0.1399 0.1402 0.1373
F ×1 at 0.3644 0.0400 0.4914
F ×1 at 0.0123 0.1822 0.4547
F ×1 at 0.2647 0.0814 0.7829
F ×1 at 0.1857 0.4509 0.0150
F ×1 at 0.4929 0.3597 0.0387
F ×1 at 0.7811 0.2638 0.0901
F ×1 at 0.5446 0.2654 0.3519
F ×1 at 0.6961 0.2136 0.5872
F ×1 at 0.2644 0.3480 0.5467
F ×1 at 0.0453 0.4863 0.3639
F ×1 at 0.4068 0.3051 0.7879
F ×1 at 0.9164 0.2164 0.7364
F ×1 at 0.3461 0.5478 0.2465
F ×1 at 0.7897 0.4190 0.3029
F ×1 at 0.4486 0.5771 0.4712
F ×1 at 0.1962 0.5957 0.7091
F ×1 at 0.6495 0.4557 0.7350
F ×1 at 0.0861 0.7758 0.2678
F ×1 at 0.5900 0.7080 0.1889
F ×1 at 0.9647 0.5078 0.6364
F ×1 at 0.7379 0.6474 0.4572
F ×1 at 0.2732 0.8359 0.3998
F ×1 at 0.4470 0.7476 0.6591
F ×1 at 0.2171 0.7338 0.9204
F ×1 at 0.5118 0.6359 0.9561
F ×1 at 0.8179 0.5431 0.9864
F ×1 at 0.7314 0.9073 0.2284
F ×1 at 0.9878 0.8117 0.5475
F ×1 at 0.6391 0.9572 0.5130
F ×1 at 0.8619 0.8570 0.8628
F ×1 at 0.5487 0.9872 0.8169
Volume 351.9 Å³ per formula unit, formation energy -104.53 eV per formula unit

---

AgH28N9S8Br2O12
Space group I-42d (No. 122), 240 atoms in the conventional cell
Cell: a = 13.147 Å, c = 16.533 Å
Ag ×4 at 0.0000 0.5000 0.2500
H ×16 at 0.5019 0.0631 0.2868
H ×16 at 0.2646 0.5154 0.3250
H ×16 at 0.1888 0.4251 0.3649
H ×16 at 0.7074 0.2849 0.2543
H ×16 at 0.6159 0.2138 0.2172
H ×16 at 0.6763 0.1745 0.3017
H ×16 at 0.7370 0.1717 0.2129
S ×16 at 0.9177 0.3496 0.3006
S ×16 at 0.0335 0.2551 0.3405
Br ×8 at 0.7500 0.0159 0.3750
N ×4 at 0.5000 0.0000 0.2500
N ×8 at 0.0000 0.5000 0.4838
N ×8 at 0.2500 0.4715 0.3750
N ×16 at 0.6846 0.2106 0.2473
O ×16 at 0.1079 0.3143 0.3861
O ×16 at 0.9810 0.1814 0.3906
O ×16 at 0.0788 0.2112 0.2678
Volume 714.4 Å³ per formula unit, formation energy -31.00 eV per formula unit